Relaxed crystal structure (computed, machine-learned potential, ±0.03 eV/atom)

### Mn2GeSe4
Space group Pnma (No. 62), 28 atoms in the conventional cell
Cell: a = 13.388 Å, b = 7.782 Å, c = 6.314 Å
Mn ×4 at 0.7303 0.7500 0.5044; neighbours 6 Se at 2.66–2.77 Å
Mn ×4 at 0.5000 0.5000 0.0000; neighbours 6 Se at 2.69–2.74 Å
Ge ×4 at 0.4111 0.7500 0.4115; neighbours 4 Se at 2.33–2.37 Å
Se ×8 at 0.6688 0.4852 0.7549; neighbours 1 Ge at 2.37 Å, 3 Mn at 2.73–2.77 Å
Se ×4 at 0.9287 0.2500 0.7529; neighbours 1 Ge at 2.37 Å, 3 Mn at 2.66–2.69 Å
Se ×4 at 0.4072 0.7500 0.7797; neighbours 1 Ge at 2.33 Å, 3 Mn at 2.70–2.73 Å
Volume 164.4 Å³ per formula unit, formation energy -0.720 eV/atom